## Bond lengths by coordination number (calculated)

bond   neighbours  average length, median (Å)  average length, middle 80% (Å)  crystals  example
Ca–Cl  8           2.93                        2.88–2.94                       4         CaAl2Cl8
Sr–Cl  8           3.01                        2.96–3.06                       23        Sr2LaCl7
Ba–Cl  8           3.16                        3.12–3.21                       20        BaAl2Cl8